## Crystal structures (calculated, from a machine-learned potential, ±0.05 eV per atom)

### NdTaO3
Space group Pm-3m (No. 221), 5 atoms in the conventional cell
Cell: a = 4.016 Å
Nd ×1 at 0.0000 0.0000 0.0000
Ta ×1 at 0.5000 0.5000 0.5000
O ×3 at 0.5000 0.5000 0.0000
Volume 64.8 Å³ per formula unit, formation energy -14.62 eV per formula unit
Same arrangement of atoms: NpMoO3, RbMnF3, GdZrO3, BaNiO3

---

### KH8P2N7SO2
Space group Pbca (No. 61), 168 atoms in the conventional cell
Cell: a = 9.692 Å, b = 13.203 Å, c = 13.608 Å
K ×8 at 0.0923 0.1276 0.3943
P ×8 at 0.7166 0.2682 0.3441
P ×8 at 0.5491 0.0943 0.3642
H ×8 at 0.5456 0.3780 0.3989
H ×8 at 0.7050 0.4363 0.3947
H ×8 at 0.9045 0.2600 0.2426
H ×8 at 0.7739 0.3264 0.1937
H ×8 at 0.3764 0.0538 0.4666
H ×8 at 0.3973 0.1778 0.4606
H ×8 at 0.5775 0.9421 0.2837
H ×8 at 0.4154 0.9847 0.2761
S ×8 at 0.7607 0.1301 0.4929
N ×8 at 0.8203 0.2138 0.4217
N ×8 at 0.6720 0.0502 0.4326
N ×8 at 0.5900 0.1978 0.3108
N ×8 at 0.6460 0.3745 0.3790
N ×8 at 0.8225 0.3059 0.2572
N ×8 at 0.3994 0.1127 0.4201
N ×8 at 0.5153 0.0044 0.2845
O ×8 at 0.8780 0.0746 0.5332
O ×8 at 0.6759 0.1763 0.5699
Volume 217.7 Å³ per formula unit, formation energy -12.09 eV per formula unit

---

### CaWGe2O6
Space group P-1 (No. 2), 40 atoms in the conventional cell
Cell: a = 5.262 Å, b = 8.641 Å, c = 11.764 Å, α = 94.66 °, β = 95.10 °, γ = 92.53 °
Ca ×2 at 0.7811 0.5592 0.2490
Ca ×2 at 0.6842 0.0990 0.7446
Ge ×2 at 0.2879 0.5863 0.0723
Ge ×2 at 0.1869 0.1773 0.9361
Ge ×2 at 0.2660 0.6376 0.4695
Ge ×2 at 0.2265 0.1510 0.5393
W ×2 at 0.2586 0.3011 0.2821
W ×2 at 0.1548 0.8449 0.7184
O ×2 at 0.0367 0.7576 0.4044
O ×2 at 0.4697 0.2904 0.5984
O ×2 at 0.0485 0.6998 0.1467
O ×2 at 0.4502 0.2608 0.8586
O ×2 at 0.6866 0.0122 0.3970
O ×2 at 0.8229 0.5516 0.5816
O ×2 at 0.9190 0.9787 0.1889
O ×2 at 0.6300 0.5232 0.7974
O ×2 at 0.0657 0.6798 0.8113
O ×2 at 0.4647 0.1515 0.2133
O ×2 at 0.3382 0.6681 0.6164
O ×2 at 0.1818 0.1181 0.3910
Volume 132.6 Å³ per formula unit, formation energy -21.37 eV per formula unit

### MgTb2Se4
Space group Pnma (No. 62), 28 atoms in the conventional cell
Cell: a = 8.162 Å, b = 7.518 Å, c = 11.869 Å
Tb ×4 at 0.5592 0.2500 0.8145; neighbours 7 Se at 2.83–3.16 Å
Tb ×4 at 0.5630 0.7500 0.5211; neighbours 6 Se at 2.69–2.97 Å
Mg ×4 at 0.6788 0.7500 0.9012; neighbours 4 Se at 2.42–2.57 Å
Se ×8 at 0.6296 0.9969 0.3393; neighbours 1 Mg at 2.57 Å, 4 Tb at 2.90–3.16 Å
Se ×4 at 0.3889 0.7500 0.9458; neighbours 1 Mg at 2.42 Å, 2 Tb at 2.69–2.88 Å
Se ×4 at 0.7313 0.2500 0.6070; neighbours 1 Mg at 2.55 Å, 3 Tb at 2.83 Å
Volume 182.1 Å³ per formula unit, formation energy -12.12 eV per formula unit

### CdIClO3
Space group Cmce (No. 64), 48 atoms in the conventional cell
Cell: a = 7.251 Å, b = 15.964 Å, c = 7.173 Å
Cd ×8 at 0.2500 0.3963 0.2500; neighbours 4 O at 2.30 Å, 2 Cl at 2.56 Å
I ×8 at 0.5000 0.4038 0.7739; neighbours 3 O at 1.81–1.83 Å
Cl ×8 at 0.0000 0.2903 0.1619; neighbours 2 Cd at 2.56 Å
O ×16 at 0.3077 0.4036 0.9346; neighbours 1 I at 1.81 Å, 1 Cd at 2.30 Å
O ×8 at 0.0000 0.0155 0.7186; neighbours 1 I at 1.83 Å, 2 Cd at 2.31 Å
Volume 103.8 Å³ per formula unit, formation energy -5.05 eV per formula unit

### ZrVMo
Space group Imma (No. 74), 12 atoms in the conventional cell
Cell: a = 5.207 Å, b = 5.368 Å, c = 7.443 Å
Zr ×4 at 0.0000 0.2500 0.1249; neighbours 6 V at 3.07–3.10 Å, 6 Mo at 3.08–3.12 Å, 4 Zr at 3.20–3.26 Å
V ×4 at 0.5000 0.5000 0.0000; neighbours 4 Mo at 2.64 Å, 2 V at 2.68 Å, 6 Zr at 3.07–3.10 Å
Mo ×4 at 0.7500 0.2500 0.7500; neighbours 2 Mo at 2.60 Å, 4 V at 2.64 Å, 6 Zr at 3.08–3.12 Å
Volume 52.0 Å³ per formula unit, formation energy -0.34 eV per formula unit

### Rb2KWO3F3
Space group Fmm2 (No. 42), 40 atoms in the conventional cell
Cell: a = 8.742 Å, b = 8.906 Å, c = 9.043 Å
K ×4 at 0.5000 0.5000 0.4956; neighbours 3 F at 2.48 Å, 3 O at 2.60–2.64 Å
Rb ×8 at 0.2500 0.7500 0.2362; neighbours 6 O at 2.98–3.43 Å, 6 F at 3.07–3.24 Å
W ×4 at 0.0000 0.5000 0.4822; neighbours 3 O at 1.76–1.82 Å, 3 F at 1.98–2.16 Å
O ×8 at 0.7038 0.5000 0.0214; neighbours 1 W at 1.82 Å, 1 K at 2.60 Å, 4 Rb at 2.98–3.43 Å
O ×4 at 0.0000 0.5000 0.2875; neighbours 1 W at 1.76 Å, 1 K at 2.64 Å, 4 Rb at 3.15 Å
F ×8 at 0.5000 0.2211 0.4993; neighbours 1 W at 1.98 Å, 1 K at 2.48 Å, 4 Rb at 3.07–3.24 Å
F ×4 at 0.5000 0.5000 0.2210; neighbours 1 W at 2.16 Å, 1 K at 2.48 Å, 4 Rb at 3.12 Å
Volume 176.0 Å³ per formula unit, formation energy -26.28 eV per formula unit

### Ba2MgYBiO6
Space group Immm (No. 71), 22 atoms in the conventional cell
Cell: a = 6.135 Å, b = 6.300 Å, c = 9.701 Å
Ba ×4 at 0.5000 0.0000 0.8071; neighbours 12 O at 3.02–3.60 Å
Y ×2 at 0.5000 0.5000 0.0000; neighbours 6 O at 2.16–2.37 Å
Mg ×2 at 0.5000 0.0000 0.5000; neighbours 4 O at 2.03 Å
Bi ×2 at 0.0000 0.0000 0.0000; neighbours 6 O at 2.25–2.48 Å
O ×8 at 0.2643 0.2260 0.5000; neighbours 1 Mg at 2.03 Å, 1 Y at 2.16 Å, 1 Bi at 2.25 Å, 4 Ba at 3.02–3.60 Å
O ×4 at 0.0000 0.0000 0.7447; neighbours 1 Y at 2.37 Å, 1 Bi at 2.48 Å, 4 Ba at 3.13–3.19 Å
Volume 187.5 Å³ per formula unit, formation energy -26.63 eV per formula unit

### SrCr2O10
Space group P2_1/c (No. 14), 52 atoms in the conventional cell
Cell: a = 8.170 Å, b = 14.436 Å, c = 7.044 Å, β = 106.48 °
Sr ×4 at 0.6522 0.6599 0.2875; neighbours 10 O at 2.52–3.23 Å
Cr ×4 at 0.7032 0.3917 0.0930; neighbours 5 O at 1.60–1.88 Å
Cr ×4 at 0.8974 0.6669 0.8826; neighbours 4 O at 1.60–1.73 Å
O ×4 at 0.2926 0.7310 0.8508; neighbours 1 O at 1.46 Å, 1 Cr at 1.81 Å
O ×4 at 0.3289 0.5284 0.7635; neighbours 1 Cr at 1.60 Å, 1 Sr at 2.75 Å
O ×4 at 0.3649 0.5798 0.1357; neighbours 1 Cr at 1.60 Å, 1 Sr at 2.56 Å
O ×4 at 0.0677 0.6036 0.8515; neighbours 2 Cr at 1.73–1.80 Å
O ×4 at 0.9560 0.7702 0.9536; neighbours 1 Cr at 1.60 Å, 1 Sr at 2.63 Å
O ×4 at 0.8201 0.6198 0.0486; neighbours 1 Cr at 1.63 Å, 1 Sr at 2.52 Å
O ×4 at 0.7409 0.6794 0.6759; neighbours 1 Cr at 1.65 Å, 2 Sr at 2.62–2.64 Å
O ×4 at 0.9921 0.5363 0.4563; neighbours 1 O at 1.20 Å, 1 Sr at 3.23 Å
O ×4 at 0.4675 0.6962 0.9078; neighbours 1 O at 1.46 Å, 1 Cr at 1.88 Å, 2 Sr at 2.72–2.83 Å
O ×4 at 0.5390 0.5349 0.5306; neighbours 1 O at 1.20 Å, 1 Sr at 2.82 Å
Volume 199.1 Å³ per formula unit, formation energy -19.16 eV per formula unit